Relaxed crystal structures (calculated, ±0.05 eV/atom)

### MgLaTl
Space group F-43m (No. 216), 12 atoms in the conventional cell
Cell: a = 7.044 Å
La ×4 at 0.5000 0.0000 0.0000; neighbours 4 Mg at 3.05 Å, 6 Tl at 3.52 Å, 12 La at 4.98 Å
Mg ×4 at 0.7500 0.7500 0.7500; neighbours 4 La at 3.05 Å, 4 Tl at 3.05 Å
Tl ×4 at 0.0000 0.5000 0.5000; neighbours 4 Mg at 3.05 Å, 6 La at 3.52 Å
Volume 87.4 Å³ per formula unit, formation energy -0.176 eV/atom

### Mg2LaTm
Space group Fm-3m (No. 225), 16 atoms in the conventional cell
Cell: a = 7.689 Å
La ×4 at 0.0000 0.0000 0.0000; neighbours 8 Mg at 3.33 Å, 6 Tm at 3.84 Å
Tm ×4 at 0.5000 0.0000 0.0000; neighbours 8 Mg at 3.33 Å, 6 La at 3.84 Å
Mg ×8 at 0.7500 0.2500 0.2500; neighbours 4 La at 3.33 Å, 4 Tm at 3.33 Å
Volume 113.6 Å³ per formula unit, formation energy -0.104 eV/atom

### Mg14LaW
Space group Amm2 (No. 38), 32 atoms in the conventional cell
Cell: a = 10.362 Å, b = 6.143 Å, c = 11.453 Å
La ×2 at 0.5000 0.5000 0.6832; neighbours 2 W at 3.08 Å, 14 Mg at 3.22–4.16 Å
Mg ×2 at 0.0000 0.5000 0.6652; neighbours 12 Mg at 3.07–3.31 Å
Mg ×2 at 0.0000 0.0000 0.6705; neighbours 12 Mg at 3.07–3.30 Å
Mg ×4 at 0.5000 0.7543 0.4318; neighbours 8 Mg at 3.02–3.36 Å, 2 W at 3.03–3.47 Å, 2 La at 3.22–3.28 Å
Mg ×4 at 0.0000 0.7457 0.4198; neighbours 12 Mg at 3.02–3.42 Å
Mg ×8 at 0.2518 0.7577 0.5790; neighbours 10 Mg at 2.98–3.39 Å, 1 W at 3.12 Å, 1 La at 3.25 Å
Mg ×4 at 0.2323 0.0000 0.3324; neighbours 11 Mg at 3.04–3.36 Å, 1 La at 3.26 Å
Mg ×4 at 0.2736 0.5000 0.3179; neighbours 1 W at 2.96 Å, 11 Mg at 3.11–3.42 Å, 2 La at 4.16 Å
W ×2 at 0.5000 0.0000 0.6610; neighbours 10 Mg at 2.96–3.47 Å, 2 La at 3.08 Å
Volume 364.5 Å³ per formula unit, formation energy 0.169 eV/atom

### Mg14LaW
Space group P-6m2 (No. 187), 16 atoms in the conventional cell
Cell: a = 6.440 Å, c = 10.177 Å
La ×1 at 0.6667 0.3333 0.0000; neighbours 12 Mg at 3.22–3.29 Å
Mg ×3 at 0.6849 0.8425 0.0000; neighbours 10 Mg at 3.04–3.40 Å, 2 La at 3.22 Å
Mg ×3 at 0.6585 0.8292 0.5000; neighbours 10 Mg at 3.02–3.30 Å, 2 W at 3.22 Å
Mg ×6 at 0.8287 0.1713 0.2705; neighbours 1 W at 2.95 Å, 10 Mg at 3.02–3.31 Å, 1 La at 3.29 Å
Mg ×2 at 0.3333 0.6667 0.2324; neighbours 12 Mg at 3.07–3.27 Å
W ×1 at 0.6667 0.3333 0.5000; neighbours 12 Mg at 2.95–3.22 Å
Volume 365.6 Å³ per formula unit, formation energy 0.191 eV/atom

### Mg6LaW
Space group Amm2 (No. 38), 16 atoms in the conventional cell
Cell: a = 5.109 Å, b = 6.032 Å, c = 11.826 Å
La ×2 at 0.5000 0.0000 0.1787; neighbours 2 W at 3.02 Å, 14 Mg at 3.22–4.21 Å, 2 La at 5.11 Å
Mg ×4 at 0.5000 0.2509 0.4269; neighbours 8 Mg at 3.01–3.31 Å, 2 W at 3.15–3.49 Å, 2 La at 3.30–3.34 Å
Mg ×4 at 0.0000 0.7350 0.0804; neighbours 7 Mg at 2.84–3.51 Å, 2 W at 3.07 Å, 2 La at 3.23 Å
Mg ×2 at 0.0000 0.0000 0.3449; neighbours 10 Mg at 3.06–3.51 Å, 2 La at 3.22 Å
Mg ×2 at 0.0000 0.5000 0.3016; neighbours 8 Mg at 2.98–3.31 Å, 2 W at 3.05 Å, 4 La at 4.21 Å
W ×2 at 0.5000 0.5000 0.1601; neighbours 2 La at 3.02 Å, 10 Mg at 3.05–3.49 Å
Volume 182.2 Å³ per formula unit, formation energy 0.356 eV/atom

### Mg6LaY
Space group P-6m2 (No. 187), 8 atoms in the conventional cell
Cell: a = 6.778 Å, c = 5.204 Å
La ×1 at 0.3333 0.6667 0.5000; neighbours 12 Mg at 3.30–3.39 Å, 6 Y at 4.70 Å
Y ×1 at 0.6667 0.3333 0.0000; neighbours 12 Mg at 3.28–3.39 Å, 6 La at 4.70 Å
Mg ×3 at 0.6803 0.8402 0.0000; neighbours 6 Mg at 3.22–3.25 Å, 2 La at 3.30 Å, 2 Y at 3.39 Å
Mg ×3 at 0.3258 0.1629 0.5000; neighbours 8 Mg at 3.22–3.47 Å, 2 Y at 3.28 Å, 2 La at 3.39 Å
Volume 207.1 Å³ per formula unit, formation energy -0.101 eV/atom